# Crystal structure (computed, from a machine-learned potential, ±3 kJ/mol per atom)

CuPb8As2Cl5O9
Space group C2/m (No. 12), 100 atoms in the conventional cell
Cell: a = 13.497 Å, b = 19.986 Å, c = 7.390 Å, β = 106.19 °
Cu ×4 at 0.0000 0.5761 0.0000; neighbours 2 As at 2.36 Å, 2 Cl at 2.40 Å
As ×8 at 0.8289 0.6158 0.9196; neighbours 3 O at 1.76 Å, 1 Cu at 2.36 Å
Pb ×8 at 0.1534 0.5965 0.5710; neighbours 4 O at 2.32–2.61 Å, 3 Cl at 3.28–3.37 Å
Pb ×4 at 0.6423 0.5000 0.0727; neighbours 3 O at 2.24–2.32 Å, 4 Cl at 3.10–3.52 Å
Pb ×8 at 0.8576 0.8018 0.9293; neighbours 4 O at 2.27–2.72 Å, 3 Cl at 3.15–3.39 Å
Pb ×8 at 0.8498 0.7932 0.4262; neighbours 4 O at 2.30–2.76 Å, 3 Cl at 2.98–3.29 Å
Pb ×4 at 0.3540 0.5000 0.4189; neighbours 3 O at 2.23–2.38 Å, 4 Cl at 3.07–3.45 Å
Cl ×8 at 0.9821 0.7081 0.7293; neighbours 5 Pb at 2.98–3.39 Å
Cl ×8 at 0.9707 0.0974 0.7255; neighbours 6 Pb at 3.07–3.52 Å
Cl ×4 at 0.0022 0.5000 0.2521; neighbours 2 Cu at 2.40 Å, 4 Pb at 3.28–3.37 Å
O ×4 at 0.7380 0.5000 0.3737; neighbours 4 Pb at 2.23–2.39 Å
O ×8 at 0.7605 0.4089 0.6897; neighbours 1 As at 1.76 Å, 3 Pb at 2.38–2.76 Å
O ×8 at 0.7788 0.6973 0.9067; neighbours 1 As at 1.76 Å, 3 Pb at 2.33–2.59 Å
O ×8 at 0.2433 0.5864 0.9319; neighbours 1 As at 1.76 Å, 3 Pb at 2.32–2.72 Å
O ×8 at 0.7489 0.3061 0.3685; neighbours 4 Pb at 2.27–2.38 Å
Volume 478.6 Å³ per formula unit, formation energy -3103 kJ/mol